Crystal structure (calculated, from a machine-learned potential, ±5 kJ/mol per atom)

### Pr2Zn6Ge3
Space group P-62m (No. 189), 11 atoms in the conventional cell
Cell: a = 7.597 Å, c = 4.074 Å
Pr ×2 at 0.6667 0.3333 0.0000; neighbours 6 Ge at 3.13 Å, 9 Zn at 3.22–3.40 Å, 5 Pr at 4.07–4.39 Å
Zn ×3 at 0.7114 0.0000 0.5000; neighbours 3 Ge at 2.51–2.62 Å, 4 Zn at 2.81 Å, 4 Pr at 3.40 Å
Zn ×3 at 0.1899 0.0000 0.0000; neighbours 6 Zn at 2.50–2.81 Å, 2 Ge at 2.50 Å, 2 Pr at 3.22 Å
Ge ×3 at 0.3816 0.0000 0.5000; neighbours 5 Zn at 2.50–2.62 Å, 4 Pr at 3.13 Å
Volume 203.6 Å³ per formula unit, formation energy -535 kJ/mol
Same arrangement of atoms: Ce2Zn6Ge3, Sm2Zn6Ge3, Gd2Zn6Ge3, Nd2Zn6Ge3